# Crystal structures of MgCrGe2O6 (calculated, machine-learned potential, ±7 meV/atom)

A) P2_1/c, 116.1 Å³ per formula unit, energy above the lowest 12 meV/atom; a = 9.744 Å, b = 9.175 Å, c = 5.345 Å, β = 103.7 °
   Mg: 6 O at 1.96–2.31 Å
   Cr: 6 O at 2.02–2.38 Å
   Ge: 4 O at 1.69–1.80 Å
   O: 1 to 2 Ge at 1.69–1.80 Å, 1 Mg at 1.96–2.31 Å, 0 to 2 Cr at 2.02–2.38 Å
B) C2/c, 110.3 Å³ per formula unit, energy above the lowest 0 meV/atom; a = 9.648 Å, b = 8.840 Å, c = 5.219 Å, β = 97.4 °
   Mg: 6 O at 2.06–2.17 Å
   Cr: 6 O at 2.04–2.31 Å
   Ge: 4 O at 1.71–1.81 Å
   O: 1 to 2 Ge at 1.71–1.81 Å, 1 Mg at 2.06–2.17 Å, 0 to 2 Cr at 2.04–2.31 Å

---

# Crystal structures of MgCrO2

a) C2/m, 40.1 Å³ per formula unit, energy above the lowest 0 meV/atom; a = 5.457 Å, b = 2.901 Å, c = 5.730 Å, β = 117.8 °
   Mg (0.500, 0.000, 0.500): 6 O at 2.09–2.13 Å
   Cr (0.500, 0.500, 0.000): 4 O at 2.04 Å
   O (0.214, 0.500, 0.270): 2 Cr at 2.04 Å, 3 Mg at 2.09–2.13 Å

b) C2/m, 49.5 Å³ per formula unit, energy above the lowest 209 meV/atom; a = 16.523 Å, b = 2.896 Å, c = 11.392 Å, β = 133.4 °
   Mg (0.350, 0.000, 0.277): 5 O at 1.97–2.08 Å
   Mg (0.078, 0.000, 0.375): 4 O at 1.94–1.96 Å
   Cr (0.630, 0.000, 0.944): 4 O at 1.94–2.14 Å
   Cr (0.212, 0.000, 0.318): 5 O at 2.05–2.26 Å
   O (0.313, 0.500, 0.904): 3 Cr at 1.94–2.26 Å, 1 Mg at 1.97 Å
   O (0.374, 0.000, 0.678): 2 Mg at 1.94 Å, 2 Cr at 2.05 Å
   O (0.585, 0.500, 0.770): 3 Mg at 1.96–2.07 Å, 2 Cr at 2.14 Å
   O (0.337, 0.500, 0.394): 3 Mg at 1.96–2.08 Å, 2 Cr at 2.16 Å

c) C2/m, 47.9 Å³ per formula unit, energy above the lowest 233 meV/atom; a = 15.985 Å, b = 2.872 Å, c = 9.284 Å, β = 116.0 °
   Mg (0.170, 0.500, 0.705): 5 O at 2.06–2.10 Å
   Mg (0.487, 0.500, 0.654): 3 O at 2.00 Å
   Cr (0.352, 0.000, 0.013): 4 O at 1.95–2.08 Å
   Cr (0.317, 0.500, 0.648): 6 O at 1.96–2.05 Å
   O (0.189, 0.000, 0.146): 3 Cr at 1.95 Å, 1 Mg at 2.06 Å
   O (0.089, 0.500, 0.310): 2 Cr at 1.99 Å, 2 Mg at 2.00 Å
   O (0.378, 0.500, 0.189): 3 Mg at 2.00–2.08 Å, 2 Cr at 2.08 Å
   O (0.215, 0.000, 0.588): 3 Cr at 2.02–2.05 Å, 2 Mg at 2.10 Å

---

# Crystal structures of MgCrO3 (±0.8 kcal/mol)

A) Amm2, 72.0 Å³ per formula unit, energy above the lowest 9.9 kcal/mol
   Mg: 5 O at 2.01–2.02 Å
   Cr: 4 O at 1.71–1.84 Å
   O: 2 Cr at 1.84 Å, 1 Mg at 2.01 Å
   O: 1 Cr at 1.71 Å, 2 Mg at 2.02 Å

B) Pnma, 45.9 Å³ per formula unit, energy above the lowest 0.0 kcal/mol
   Mg: 8 O at 2.00–2.54 Å
   Cr: 6 O at 1.86–1.94 Å
   O: 2 Cr at 1.92 Å, 2 Mg at 2.00–2.09 Å
   O: 2 Cr at 1.86–1.94 Å, 3 Mg at 2.05–2.54 Å

---

# Crystal structures of MgCrO4 (±7 meV/atom)

1) C2/m, 74.0 Å³ per formula unit, relative energy 11 meV/atom
   Mg: 6 O at 2.03–2.12 Å
   Cr: 4 O at 1.62–1.75 Å
   O: 1 Cr at 1.62–1.75 Å, 1 to 3 Mg at 2.03–2.12 Å
2) Cmcm, 71.8 Å³ per formula unit, relative energy 0 meV/atom
   Mg: 6 O at 2.08 Å
   Cr: 4 O at 1.61–1.69 Å
   O: 1 Cr at 1.61–1.69 Å, 1 to 2 Mg at 2.08 Å